Crystal structure (calculated, ±0.05 eV/atom)

Cu3H4SO8
Space group Pnma (No. 62), 64 atoms in the conventional cell
Cell: a = 8.186 Å, b = 6.019 Å, c = 11.953 Å
Cu ×4 at 0.0047 0.2500 0.4988; neighbours 5 O at 1.97–2.29 Å
Cu ×8 at 0.2907 0.4971 0.3737; neighbours 6 O at 1.92–2.40 Å
H ×4 at 0.3668 0.2500 0.5316; neighbours 1 O at 0.96 Å
H ×4 at 0.2980 0.2500 0.7302; neighbours 1 O at 0.97 Å
H ×8 at 0.5126 0.4879 0.8275; neighbours 1 O at 0.97 Å
S ×4 at 0.1317 0.2500 0.1359; neighbours 4 O at 1.46–1.49 Å
O ×4 at 0.2655 0.2500 0.2169; neighbours 1 S at 1.46 Å, 2 Cu at 2.40 Å
O ×4 at 0.1977 0.2500 0.0212; neighbours 1 S at 1.47 Å, 2 Cu at 2.33 Å
O ×8 at 0.0321 0.4537 0.1527; neighbours 1 S at 1.49 Å, 1 Cu at 2.02 Å
O ×4 at 0.2819 0.2500 0.4756; neighbours 1 H at 0.96 Å, 3 Cu at 1.92–2.29 Å
O ×4 at 0.7014 0.2500 0.7236; neighbours 1 H at 0.97 Å, 2 Cu at 1.92 Å
O ×8 at 0.0470 0.9937 0.3975; neighbours 1 H at 0.97 Å, 3 Cu at 1.97–2.02 Å
Volume 147.2 Å³ per formula unit, formation energy -1.166 eV/atom